## Crystal structure (computed, ±0.03 eV/atom)

### K2MgZrMo4O16
Space group C2/m (No. 12), 48 atoms in the conventional cell
Cell: a = 17.290 Å, b = 5.765 Å, c = 9.992 Å, β = 125.29 °
K ×4 at 0.7447 0.5000 0.7565
Mg ×2 at 0.5000 0.5000 0.5000
Zr ×2 at 0.0000 0.5000 0.0000
Mo ×4 at 0.1311 0.0000 0.3025
Mo ×4 at 0.1263 0.5000 0.7880
O ×4 at 0.2525 0.0000 0.4281
O ×4 at 0.7486 0.0000 0.9057
O ×8 at 0.0905 0.2547 0.1742
O ×8 at 0.5861 0.2517 0.6676
O ×4 at 0.0900 0.0000 0.4252
O ×4 at 0.0880 0.5000 0.9246
Volume 406.5 Å³ per formula unit, formation energy -2.393 eV/atom